## Relaxed crystal structures (calculated, from a machine-learned potential, ±0.03 eV/atom)

### Na3Fe5O8
Space group P1 (No. 1), 64 atoms in the conventional cell
Cell: a = 8.632 Å, b = 8.654 Å, c = 8.720 Å, α = 88.94 °, β = 89.06 °, γ = 89.41 °
Na: neighbours 6 O at 2.14–2.39 Å
Fe: neighbours 6 O at 1.90–2.48 Å
O: neighbours 2 to 5 Fe at 1.90–2.48 Å, 1 to 4 Na at 2.14–2.39 Å
Volume 162.8 Å³ per formula unit, formation energy -1.663 eV/atom

### Na3FeO3
Space group P2_1/c (No. 14), 28 atoms in the conventional cell
Cell: a = 5.747 Å, b = 12.543 Å, c = 6.142 Å, β = 121.85 °
Na ×4 at 0.0556 0.7783 0.6963; neighbours 5 O at 2.29–2.57 Å
Na ×4 at 0.9649 0.0151 0.7203; neighbours 4 O at 2.28–2.34 Å
Na ×4 at 0.4289 0.5956 0.6426; neighbours 5 O at 2.34–2.68 Å
Fe ×4 at 0.5829 0.8357 0.7582; neighbours 4 O at 1.85–1.93 Å
O ×4 at 0.5305 0.7704 0.4550; neighbours 2 Fe at 1.91–1.93 Å, 4 Na at 2.38–2.68 Å
O ×4 at 0.0513 0.1273 0.0476; neighbours 1 Fe at 1.85 Å, 5 Na at 2.28–2.39 Å
O ×4 at 0.3214 0.9373 0.6969; neighbours 1 Fe at 1.85 Å, 5 Na at 2.28–2.51 Å
Volume 94.0 Å³ per formula unit, formation energy -1.716 eV/atom

### NaFeO2
Space group P4_12_12 (No. 92), 16 atoms in the conventional cell
Cell: a = 5.547 Å, c = 7.171 Å
Na ×4 at 0.8013 0.8013 0.0000; neighbours 4 O at 2.27–2.37 Å
Fe ×4 at 0.3140 0.6860 0.2500; neighbours 4 O at 1.86 Å
O ×8 at 0.1465 0.7773 0.4636; neighbours 2 Fe at 1.86 Å, 2 Na at 2.27–2.37 Å
Volume 55.2 Å³ per formula unit, formation energy -1.792 eV/atom

### NaFe2O4
Space group C2/c (No. 15), 28 atoms in the conventional cell
Cell: a = 8.387 Å, b = 8.375 Å, c = 6.143 Å, β = 132.98 °
Na ×4 at 0.0000 0.1153 0.7500; neighbours 4 O at 2.14 Å
Fe ×4 at 0.5000 0.0000 0.5000; neighbours 6 O at 2.02–2.05 Å
Fe ×4 at 0.2500 0.2500 0.5000; neighbours 6 O at 1.84–2.20 Å
O ×8 at 0.2145 0.4720 0.4475; neighbours 3 Fe at 1.88–2.05 Å, 1 Na at 2.14 Å
O ×8 at 0.0231 0.2611 0.4848; neighbours 3 Fe at 1.84–2.20 Å, 1 Na at 2.15 Å
Volume 78.9 Å³ per formula unit, formation energy -1.552 eV/atom